Relaxed crystal structure (computed, ±0.03 eV/atom)

KMo2P3O13
Space group C2/c (No. 15), 76 atoms in the conventional cell
Cell: a = 10.750 Å, b = 14.004 Å, c = 8.774 Å, β = 126.71 °
K ×4; neighbours 6 O at 2.70–2.93 Å
Mo ×8; neighbours 6 O at 1.66–2.27 Å
P ×4; neighbours 4 O at 1.52–1.54 Å
P ×8; neighbours 4 O at 1.49–1.60 Å
O ×8; neighbours 1 P at 1.52 Å, 1 Mo at 1.98 Å
O ×8; neighbours 1 P at 1.54 Å, 1 Mo at 2.03 Å, 1 K at 2.85 Å
O ×8; neighbours 1 P at 1.52 Å, 1 Mo at 2.01 Å
O ×8; neighbours 1 P at 1.49 Å, 1 Mo at 2.27 Å, 1 K at 2.93 Å
O ×8; neighbours 1 Mo at 1.66 Å
O ×8; neighbours 1 P at 1.53 Å, 1 Mo at 2.04 Å, 1 K at 2.70 Å
O ×4; neighbours 2 P at 1.60 Å
Volume 264.7 Å³ per formula unit, formation energy -2.347 eV/atom

Li8Ni7TiO16
Space group P1 (No. 1), 32 atoms in the conventional cell
Cell: a = 6.413 Å, b = 6.466 Å, c = 7.592 Å, α = 65.20 °, β = 76.27 °, γ = 72.59 °
Li ×1 at 0.8163 0.6802 0.9254
Li ×1 at 0.6981 0.8084 0.5448
Li ×1 at 0.4488 0.0563 0.8105
Li ×1 at 0.0636 0.4456 0.6892
Li ×1 at 0.9373 0.5520 0.3215
Li ×1 at 0.5543 0.9311 0.1916
Li ×1 at 0.3095 0.1894 0.4394
Li ×1 at 0.1796 0.3226 0.0823
Ti ×1 at 0.9920 0.0041 0.0095
Ni ×1 at 0.6249 0.3760 0.8740
Ni ×1 at 0.1277 0.8757 0.3778
Ni ×1 at 0.2500 0.7466 0.7491
Ni ×1 at 0.8762 0.1236 0.6256
Ni ×1 at 0.5039 0.5058 0.4964
Ni ×1 at 0.7475 0.2501 0.2530
Ni ×1 at 0.3735 0.6235 0.1273
O ×1 at 0.9213 0.3240 0.9708
O ×1 at 0.5024 0.7096 0.8636
O ×1 at 0.7407 0.0321 0.8928
O ×1 at 0.3542 0.4365 0.7514
O ×1 at 0.7627 0.4714 0.5896
O ×1 at 0.9885 0.7772 0.6593
O ×1 at 0.4159 0.8201 0.4706
O ×1 at 0.1455 0.0668 0.7269
O ×1 at 0.8473 0.9107 0.2662
O ×1 at 0.6009 0.1825 0.5347
O ×1 at 0.0179 0.2064 0.3682
O ×1 at 0.2495 0.5377 0.3932
O ×1 at 0.6295 0.5887 0.2276
O ×1 at 0.2803 0.9480 0.0913
O ×1 at 0.4625 0.3103 0.1509
O ×1 at 0.1068 0.6606 0.0425
Volume 270.4 Å³ per formula unit, formation energy −1.779 eV/atom